Relaxed crystal structures (computed, machine-learned potential, ±1.2 kcal/mol per atom)

### TlZnCu3Se4
Space group P-43m (No. 215), 9 atoms in the conventional cell
Cell: a = 5.817 Å
Tl ×1 at 0.0000 0.0000 0.0000
Zn ×1 at 0.5000 0.5000 0.5000
Cu ×3 at 0.0000 0.5000 0.0000
Se ×4 at 0.2604 0.2604 0.2604
Volume 196.8 Å³ per formula unit, formation energy -30 kcal/mol
Same arrangement of atoms: Cu3HgCrSe4, Cu3HgInSe4, Cu3PbVSe4, Cu3HgVSe4

### TmMn6GaGe5
Space group P6mm (No. 183), 13 atoms in the conventional cell
Cell: a = 5.182 Å, c = 8.133 Å
Tm ×1 at 0.0000 0.0000 0.9947
Mn ×3 at 0.0000 0.5000 0.2507
Mn ×3 at 0.0000 0.5000 0.7522
Ga ×1 at 0.0000 0.0000 0.6495
Ge ×2 at 0.3333 0.6667 0.0002
Ge ×2 at 0.3333 0.6667 0.5037
Ge ×1 at 0.0000 0.0000 0.3392
Volume 189.2 Å³ per formula unit, formation energy -98 kcal/mol
Same arrangement of atoms: LuMn6GaGe5